Coordination of Be by N alone, 28 crystal sites (computed, from a machine-learned potential)

neighbours: 2, 3, 4
share: 32%, 25%, 43%

* * *

Lowest-energy products of mixtures of solids, 0 K

Be3N2 + HoN: no products of lower energy found
IrF4 + SbF5: no products of lower energy found
CuCl2 + 2 Li ⟶ Cu + 2 LiCl   -144 ± 2 kcal/mol
Tl2O3 + Eu2O3: no products of lower energy found
3 TmCl3 + 2 Tb ⟶ Tb2Cl3 + 3 TmCl2   -43 ± 6 kcal/mol
OsS2 + 2 Pm2S3 ⟶ Os + 4 PmS2   -1 ± 10 kcal/mol
Ca3N2 + PmN: no products of lower energy found
TcS2 + 2 Sn ⟶ Tc + 2 SnS   -1 ± 4 kcal/mol

* * *

Be3N2 + 2 P3N5 ⟶ 3 BeP2N4
Formation energies (eV): Be3N2 -6.229; P3N5 -2.541; BeP2N4 -5.615.
ΔE = 3×(-5.615) − 1×(-6.229) − 2×(-2.541) ≈ -5.53 ± 0.7 eV

TbF3 + Ga: no products of lower energy found

PtCl2 + GeCl4: no products of lower energy found

MoCl4 + 2 Fe ⟶ Mo + 2 FeCl2
Formation energies (eV): MoCl4 -4.80; Fe 0.00; Mo 0.00; FeCl2 -3.58.
ΔE = 1×(0.00) + 2×(-3.58) − 1×(-4.80) − 2×(0.00) = -2.36 ± 0.14 eV

Yb2O3 + CuO: no products of lower energy found

LaF3 + Ga: no products of lower energy found